Relaxed crystal structures (computed, ±0.7 kcal/mol per atom)

### LiFe2O4
Space group P1 (No. 1), 28 atoms in the conventional cell
Cell: a = 5.743 Å, b = 5.760 Å, c = 9.369 Å, α = 90.20 °, β = 90.23 °, γ = 119.77 °
Li ×1 at 0.6728 0.3417 0.1079; neighbours 4 O at 1.91–1.97 Å
Li ×1 at 0.9948 0.0017 0.0039; neighbours 4 O at 1.75–1.91 Å
Li ×1 at 0.9906 0.9912 0.5039; neighbours 4 O at 1.74–1.91 Å
Li ×1 at 0.3411 0.6621 0.6067; neighbours 4 O at 1.87–1.99 Å
Fe ×1 at 0.3391 0.1751 0.7866; neighbours 6 O at 1.95–2.03 Å
Fe ×1 at 0.6619 0.3223 0.5074; neighbours 6 O at 1.98–2.10 Å
Fe ×1 at 0.8304 0.6627 0.7846; neighbours 6 O at 1.95–2.04 Å
Fe ×1 at 0.8289 0.1722 0.7856; neighbours 6 O at 1.85–1.94 Å
Fe ×1 at 0.1684 0.8267 0.2863; neighbours 6 O at 1.83–1.94 Å
Fe ×1 at 0.3296 0.6776 0.0034; neighbours 6 O at 1.90–2.13 Å
Fe ×1 at 0.1697 0.3355 0.2866; neighbours 6 O at 1.97–2.01 Å
Fe ×1 at 0.6590 0.8273 0.2849; neighbours 6 O at 1.85–1.96 Å
O ×1 at 0.3196 0.1427 0.4000; neighbours 3 Fe at 1.90–2.01 Å, 1 Li at 1.91 Å
O ×1 at 0.5219 0.4766 0.6532; neighbours 1 Li at 1.87 Å, 3 Fe at 1.97–2.00 Å
O ×1 at 0.6775 0.3294 0.8977; neighbours 3 Fe at 1.86–1.98 Å, 1 Li at 1.97 Å
O ×1 at 0.9910 0.0096 0.6899; neighbours 1 Li at 1.74 Å, 3 Fe at 1.85–1.95 Å
O ×1 at 0.9920 0.9832 0.1905; neighbours 1 Li at 1.75 Å, 3 Fe at 1.88–1.97 Å
O ×1 at 0.8382 0.6713 0.3941; neighbours 1 Li at 1.90 Å, 3 Fe at 1.94–2.05 Å
O ×1 at 0.5335 0.0322 0.6653; neighbours 3 Fe at 1.85–2.08 Å, 1 Li at 1.93 Å
O ×1 at 0.9675 0.4643 0.6624; neighbours 3 Fe at 1.87–2.10 Å, 1 Li at 1.94 Å
O ×1 at 0.1646 0.8427 0.9023; neighbours 1 Li at 1.89 Å, 3 Fe at 1.90–1.99 Å
O ×1 at 0.8248 0.1461 0.3961; neighbours 1 Li at 1.89 Å, 3 Fe at 1.90–2.01 Å
O ×1 at 0.0406 0.5372 0.1659; neighbours 3 Fe at 1.83–2.10 Å, 1 Li at 1.91 Å
O ×1 at 0.4819 0.9676 0.1715; neighbours 3 Fe at 1.90–2.13 Å, 1 Li at 1.97 Å
O ×1 at 0.3419 0.6807 0.3945; neighbours 3 Fe at 1.89–1.99 Å, 1 Li at 1.99 Å
O ×1 at 0.1522 0.3312 0.9020; neighbours 1 Li at 1.91 Å, 3 Fe at 1.94–2.02 Å
O ×1 at 0.4952 0.5369 0.1629; neighbours 3 Fe at 1.85–2.13 Å, 1 Li at 1.93 Å
O ×1 at 0.6715 0.8524 0.8987; neighbours 1 Li at 1.88 Å, 3 Fe at 1.92–2.04 Å
Volume 67.2 Å³ per formula unit, formation energy -269 kcal/mol

### Li35Fe8O32
Space group P1 (No. 1), 75 atoms in the conventional cell
Cell: a = 8.984 Å, b = 9.072 Å, c = 9.249 Å, α = 90.31 °, β = 90.25 °, γ = 90.01 °
Li: neighbours 4 O at 1.82–2.19 Å
Fe: neighbours 4 O at 1.74–1.89 Å
O: neighbours 1 Fe at 1.74–1.89 Å, 3 to 5 Li at 1.82–2.19 Å
Volume 753.8 Å³ per formula unit, formation energy -3333 kcal/mol

### LiFeO3
Space group C2/m (No. 12), 20 atoms in the conventional cell
Cell: a = 10.427 Å, b = 2.780 Å, c = 6.965 Å, β = 113.62 °
Li ×4 at 0.1237 0.0000 0.8684; neighbours 5 O at 1.98–2.09 Å
Fe ×4 at 0.3134 0.0000 0.6928; neighbours 6 O at 1.87–1.91 Å
O ×4 at 0.4967 0.0000 0.8954; neighbours 1 O at 1.43 Å, 1 Fe at 1.87 Å, 2 Li at 1.98 Å
O ×4 at 0.3599 0.5000 0.5480; neighbours 3 Fe at 1.89–1.91 Å
O ×4 at 0.2570 0.5000 0.8201; neighbours 2 Fe at 1.87 Å, 3 Li at 2.02–2.09 Å
Volume 46.2 Å³ per formula unit, formation energy -164 kcal/mol

### LiFe2O3
Space group C2/m (No. 12), 24 atoms in the conventional cell
Cell: a = 15.418 Å, b = 2.967 Å, c = 5.163 Å, β = 109.46 °
Li ×2 at 0.0000 0.0000 0.0000; neighbours 6 O at 2.16–2.18 Å
Li ×2 at 0.0000 0.5000 0.5000; neighbours 6 O at 2.13 Å
Fe ×4 at 0.1578 0.0000 0.8221; neighbours 6 O at 1.95–2.14 Å
Fe ×4 at 0.8376 0.5000 0.6693; neighbours 6 O at 2.03–2.19 Å
O ×4 at 0.7505 0.5000 0.2366; neighbours 6 Fe at 2.14–2.19 Å
O ×4 at 0.9107 0.0000 0.5712; neighbours 3 Fe at 1.95–2.03 Å, 3 Li at 2.14–2.18 Å
O ×4 at 0.9111 0.5000 0.0839; neighbours 3 Fe at 1.98–2.06 Å, 3 Li at 2.13–2.16 Å
Volume 55.7 Å³ per formula unit, formation energy -242 kcal/mol

### LiFe23O32
Space group R-3m (No. 166), 168 atoms in the conventional cell
Cell: a = 11.818 Å, c = 14.472 Å
Li ×3 at 0.3333 0.6667 0.6667; neighbours 6 O at 2.11 Å
Fe ×18 at 0.3333 0.1666 0.2898; neighbours 4 O at 1.87–1.91 Å
Fe ×18 at 0.2503 0.5007 0.5046; neighbours 6 O at 1.98–2.06 Å
Fe ×9 at 0.8333 0.6667 0.6667; neighbours 6 O at 2.02 Å
Fe ×18 at 0.7512 0.7512 0.5000; neighbours 6 O at 2.05 Å
Fe ×6 at 0.0000 0.0000 0.6274; neighbours 4 O at 1.89 Å
O ×36 at 0.3232 0.4133 0.4186; neighbours 4 Fe at 1.91–2.06 Å
O ×18 at 0.9188 0.0812 0.0898; neighbours 3 Fe at 1.87–1.98 Å, 1 Li at 2.11 Å
O ×6 at 0.0000 0.0000 0.7587; neighbours 4 Fe at 1.90–2.05 Å
O ×18 at 0.9130 0.8260 0.5828; neighbours 4 Fe at 1.89–2.05 Å
O ×18 at 0.8326 0.6652 0.4211; neighbours 4 Fe at 1.90–2.06 Å
Volume 583.4 Å³ per formula unit, formation energy -2197 kcal/mol

### LiFe8O12
Space group P-1 (No. 2), 42 atoms in the conventional cell
Cell: a = 5.888 Å, b = 5.906 Å, c = 13.128 Å, α = 102.72 °, β = 102.81 °, γ = 90.07 °
Li ×1 at 0.0000 0.5000 0.0000; neighbours 6 O at 2.09 Å
Li ×1 at 0.0000 0.0000 0.5000; neighbours 6 O at 2.09–2.12 Å
Fe ×2 at 0.4618 0.6999 0.4168; neighbours 4 O at 1.85–1.91 Å
Fe ×2 at 0.6705 0.1586 0.3375; neighbours 6 O at 1.95–2.08 Å
Fe ×2 at 0.1638 0.1604 0.3371; neighbours 6 O at 2.03–2.16 Å
Fe ×2 at 0.8710 0.6256 0.2503; neighbours 4 O at 1.84–1.91 Å
Fe ×2 at 0.3208 0.3321 0.1643; neighbours 6 O at 1.97–2.05 Å
Fe ×2 at 0.3200 0.8299 0.1645; neighbours 6 O at 1.97–2.06 Å
Fe ×2 at 0.7817 0.0394 0.0803; neighbours 4 O at 1.87–1.91 Å
Fe ×1 at 0.5000 0.5000 0.0000; neighbours 6 O at 2.00 Å
Fe ×1 at 0.0000 0.5000 0.5000; neighbours 6 O at 1.98–2.03 Å
O ×2 at 0.9050 0.9272 0.3302; neighbours 3 Fe at 1.84–2.03 Å, 1 Li at 2.12 Å
O ×2 at 0.9076 0.4086 0.3372; neighbours 4 Fe at 1.88–2.10 Å
O ×2 at 0.4214 0.9153 0.3265; neighbours 4 Fe at 1.90–2.10 Å
O ×2 at 0.4179 0.3965 0.3246; neighbours 4 Fe at 1.91–2.10 Å
O ×2 at 0.5652 0.0850 0.1714; neighbours 4 Fe at 1.91–2.08 Å
O ×2 at 0.0925 0.0805 0.1637; neighbours 4 Fe at 1.90–2.16 Å
O ×2 at 0.0986 0.5820 0.1677; neighbours 3 Fe at 1.89–1.97 Å, 1 Li at 2.09 Å
O ×2 at 0.5627 0.5786 0.1605; neighbours 4 Fe at 1.91–2.06 Å
O ×2 at 0.2635 0.2626 0.0059; neighbours 3 Fe at 1.87–2.00 Å, 1 Li at 2.09 Å
O ×2 at 0.2640 0.7435 0.0061; neighbours 3 Fe at 1.87–2.00 Å, 1 Li at 2.09 Å
O ×2 at 0.2464 0.7439 0.5052; neighbours 3 Fe at 1.88–2.02 Å, 1 Li at 2.10 Å
O ×2 at 0.7617 0.7374 0.5008; neighbours 3 Fe at 1.85–2.03 Å, 1 Li at 2.09 Å
Volume 216.8 Å³ per formula unit, formation energy -844 kcal/mol

### Li5FeO4
Space group Pbca (No. 61), 80 atoms in the conventional cell
Cell: a = 9.081 Å, b = 9.130 Å, c = 9.122 Å
Li ×8 at 0.1032 0.3440 0.6178; neighbours 4 O at 1.90–2.04 Å
Li ×8 at 0.1626 0.1191 0.3905; neighbours 4 O at 1.90–2.13 Å
Li ×8 at 0.8928 0.1467 0.6281; neighbours 4 O at 1.93–2.03 Å
Li ×8 at 0.8755 0.6206 0.6461; neighbours 4 O at 1.95–1.98 Å
Li ×8 at 0.8581 0.3929 0.3894; neighbours 4 O at 1.90–2.04 Å
Fe ×8 at 0.8817 0.1157 0.3544; neighbours 4 O at 1.86–1.89 Å
O ×8 at 0.7538 0.0336 0.4947; neighbours 1 Fe at 1.88 Å, 5 Li at 1.90–2.04 Å
O ×8 at 0.9992 0.2431 0.4681; neighbours 1 Fe at 1.89 Å, 5 Li at 1.90–2.01 Å
O ×8 at 0.7587 0.2462 0.2522; neighbours 1 Fe at 1.88 Å, 5 Li at 1.93–2.04 Å
O ×8 at 0.0168 0.4961 0.7488; neighbours 1 Fe at 1.86 Å, 5 Li at 1.95–2.13 Å
Volume 94.5 Å³ per formula unit, formation energy -472 kcal/mol

### Li8Fe5O10
Space group P-1 (No. 2), 46 atoms in the conventional cell
Cell: a = 5.335 Å, b = 9.348 Å, c = 10.225 Å, α = 76.13 °, β = 84.12 °, γ = 84.00 °
Li ×2 at 0.6468 0.0535 0.4122; neighbours 4 O at 1.91–1.99 Å
Li ×2 at 0.1420 0.5561 0.9098; neighbours 4 O at 1.88–2.00 Å
Li ×2 at 0.3568 0.1514 0.6921; neighbours 4 O at 1.91–2.06 Å
Li ×2 at 0.8563 0.6508 0.1903; neighbours 4 O at 1.88–2.01 Å
Li ×2 at 0.7210 0.3374 0.3292; neighbours 4 O at 1.91–2.02 Å
Li ×2 at 0.2335 0.8409 0.8275; neighbours 4 O at 1.90–1.99 Å
Li ×2 at 0.5562 0.5635 0.3867; neighbours 4 O at 1.92–1.95 Å
Li ×2 at 0.0533 0.0642 0.8888; neighbours 4 O at 1.90–2.02 Å
Fe ×1 at 0.5000 0.0000 0.0000; neighbours 4 O at 1.84–1.86 Å
Fe ×1 at 0.0000 0.5000 0.5000; neighbours 4 O at 1.85–1.87 Å
Fe ×2 at 0.3015 0.3994 0.1992; neighbours 4 O at 1.94–2.03 Å
Fe ×2 at 0.8056 0.8981 0.6987; neighbours 4 O at 1.83–1.89 Å
Fe ×2 at 0.8874 0.2034 0.6019; neighbours 4 O at 1.97–2.02 Å
Fe ×2 at 0.3904 0.6990 0.1025; neighbours 4 O at 1.95–2.02 Å
O ×2 at 0.6349 0.0644 0.5970; neighbours 2 Fe at 1.86–1.98 Å, 3 Li at 1.91–1.98 Å
O ×2 at 0.1289 0.5729 0.0895; neighbours 3 Li at 1.88–1.98 Å, 2 Fe at 1.94 Å
O ×2 at 0.4733 0.2076 0.2881; neighbours 2 Fe at 1.85–1.98 Å, 3 Li at 1.91–2.02 Å
O ×2 at 0.9914 0.7291 0.7764; neighbours 2 Fe at 1.83–2.03 Å, 3 Li at 1.92–2.00 Å
O ×2 at 0.1444 0.3354 0.6197; neighbours 2 Fe at 1.87–1.99 Å, 3 Li at 1.93–1.99 Å
O ×2 at 0.6413 0.8381 0.1226; neighbours 2 Fe at 1.86–2.02 Å, 3 Li at 1.92–2.01 Å
O ×2 at 0.0685 0.0162 0.7051; neighbours 2 Fe at 1.89–2.02 Å, 4 Li at 1.99–2.06 Å
O ×2 at 0.5840 0.5195 0.2082; neighbours 4 Li at 1.95–1.98 Å, 2 Fe at 1.99–2.01 Å
O ×2 at 0.7310 0.3911 0.4972; neighbours 2 Fe at 1.85–1.97 Å, 3 Li at 1.91–1.94 Å
O ×2 at 0.2341 0.8913 0.9968; neighbours 2 Fe at 1.84–2.01 Å, 3 Li at 1.90–1.95 Å
Volume 245.4 Å³ per formula unit, formation energy -959 kcal/mol